Polymorphs of Li3Fe3P4O16 (computed, from a machine-learned potential, ±4 kcal/mol)

1) P2_1, 281.3 Å³ per formula unit, energy above the lowest 21.4 kcal/mol
   Li: 4 to 5 O at 1.93–2.45 Å
   Fe: 4 to 5 O at 1.85–2.11 Å
   P: 4 O at 1.50–1.56 Å
   O: 1 P at 1.50–1.56 Å, 0 to 1 Fe at 1.85–2.11 Å, 0 to 2 Li at 1.93–2.45 Å
2) P2_1/c, 279.1 Å³ per formula unit, energy above the lowest 4.6 kcal/mol
   Li: 4 to 5 O at 1.94–2.12 Å
   Fe: 5 to 6 O at 1.86–2.13 Å
   P: 4 O at 1.51–1.56 Å
   O: 1 P at 1.51–1.56 Å, 1 Fe at 1.86–2.13 Å, 0 to 2 Li at 1.94–2.12 Å
3) P-1, 297.4 Å³ per formula unit, energy above the lowest 47.2 kcal/mol
   Li: 4 to 5 O at 1.88–2.27 Å
   Fe: 5 to 6 O at 1.84–2.23 Å
   P: 4 O at 1.48–1.60 Å
   O: 1 P at 1.48–1.60 Å, 0 to 2 Fe at 1.84–2.23 Å, 0 to 2 Li at 1.88–2.27 Å
4) P1, 295.5 Å³ per formula unit, energy above the lowest 0.0 kcal/mol
   Li: 5 O at 1.82–2.22 Å
   Fe: 5 to 6 O at 1.86–2.28 Å
   P: 4 O at 1.48–1.59 Å
   O: 1 P at 1.48–1.59 Å, 0 to 2 Fe at 1.86–2.28 Å, 0 to 2 Li at 1.82–2.22 Å
5) C2/c, 314.1 Å³ per formula unit, energy above the lowest 13.8 kcal/mol
   Li: 3 to 4 O at 1.88–2.35 Å
   Fe: 6 O at 1.92–2.13 Å
   P: 4 O at 1.50–1.58 Å
   O: 1 P at 1.50–1.58 Å, 0 to 2 Fe at 1.92–2.13 Å, 0 to 2 Li at 1.88–2.35 Å
6) P1, 314.9 Å³ per formula unit, energy above the lowest 30.5 kcal/mol
   Li: 4 to 6 O at 1.87–2.46 Å
   Fe: 5 O at 1.83–2.12 Å
   P: 4 O at 1.48–1.62 Å
   O: 1 P at 1.48–1.62 Å, 0 to 2 Fe at 1.83–2.12 Å, 0 to 2 Li at 1.87–2.46 Å

---

Polymorphs of Li3Fe3TiO8 (±2 kcal/mol)

a) P6_3mc, 138.2 Å³ per formula unit, relative energy 0.0 kcal/mol; a = 5.812 Å, c = 9.446 Å
   Li: 6 O at 1.95–2.23 Å
   Ti: 6 O at 1.89–2.08 Å
   Fe: 6 O at 1.98–2.06 Å
   O: 0 to 1 Ti at 1.89–2.08 Å, 2 to 3 Fe at 1.98–2.06 Å, 2 to 3 Li at 1.95–2.23 Å

b) R-3m, 144.7 Å³ per formula unit, relative energy 5.1 kcal/mol; a = 5.882 Å, c = 14.491 Å
   Li: 6 O at 2.15 Å
   Ti: 6 O at 1.95 Å
   Fe: 6 O at 2.02–2.03 Å
   O: 2 to 3 Fe at 2.02–2.03 Å, 2 to 3 Li at 2.15 Å, 0 to 1 Ti at 1.95 Å

c) P1, 179.0 Å³ per formula unit, relative energy 17.7 kcal/mol; a = 5.499 Å, b = 6.462 Å, c = 10.073 Å, α = 90.1 °, β = 90.1 °, γ = 90.0 °
   Li: 4 O at 1.91–2.07 Å
   Ti: 4 O at 1.79–1.85 Å
   Fe: 4 O at 1.81–1.94 Å
   O: 0 to 1 Ti at 1.79–1.85 Å, 1 to 2 Fe at 1.81–1.94 Å, 1 to 2 Li at 1.91–2.07 Å

---

Polymorphs of Li3Fe3VO8

a) P-1, 142.8 Å³ per formula unit, energy above the lowest 9.3 kcal/mol
   Li: 6 O at 2.10–2.26 Å
   V: 6 O at 1.88–2.01 Å
   Fe: 6 O at 1.97–2.06 Å
   O: 0 to 1 V at 1.88–2.01 Å, 2 to 3 Fe at 1.97–2.06 Å, 2 to 3 Li at 2.10–2.26 Å

b) Cc, 137.0 Å³ per formula unit, energy above the lowest 0.0 kcal/mol
   Li: 6 O at 1.93–2.28 Å
   V: 6 O at 1.78–2.05 Å
   Fe: 6 O at 1.96–2.14 Å
   O: 2 to 3 Fe at 1.96–2.14 Å, 2 to 3 Li at 1.93–2.28 Å, 0 to 1 V at 1.78–2.05 Å

c) P1, 143.4 Å³ per formula unit, energy above the lowest 8.9 kcal/mol
   Li: 6 O at 2.01–2.27 Å
   V: 6 O at 1.76–2.06 Å
   Fe: 6 O at 1.95–2.20 Å
   O: 2 to 3 Fe at 1.95–2.20 Å, 2 to 3 Li at 2.01–2.27 Å, 0 to 1 V at 1.76–2.06 Å

d) C2/m, 143.2 Å³ per formula unit, energy above the lowest 1.5 kcal/mol
   Li: 6 O at 2.10–2.17 Å
   V: 6 O at 1.88–1.95 Å
   Fe: 6 O at 2.01–2.05 Å
   O: 2 to 3 Fe at 2.01–2.05 Å, 2 to 3 Li at 2.10–2.17 Å, 0 to 1 V at 1.88–1.95 Å

---

Polymorphs of Li3Fe4O3F5 (±10 kJ/mol)

a) P1, 153.5 Å³ per formula unit, relative energy 54.5 kJ/mol; a = 5.775 Å, b = 5.891 Å, c = 5.936 Å, α = 60.5 °, β = 80.0 °, γ = 61.2 °
   Li: 3 to 4 F at 1.89–2.37 Å, 1 to 3 O at 2.07–2.18 Å
   Fe: 2 to 3 O at 1.89–2.32 Å, 2 to 4 F at 2.06–2.35 Å
   O: 3 to 4 Fe at 1.89–2.32 Å, 2 Li at 2.07–2.18 Å
   F: 1 to 3 Li at 1.89–2.37 Å, 1 to 4 Fe at 2.06–2.35 Å

b) P1, 157.4 Å³ per formula unit, relative energy 158.0 kJ/mol; a = 5.868 Å, b = 5.895 Å, c = 6.045 Å, α = 118.0 °, β = 114.2 °, γ = 95.5 °
   Li: 1 to 3 O at 1.87–2.19 Å, 2 to 4 F at 1.87–2.29 Å
   Fe: 1 to 3 O at 1.84–2.15 Å, 2 to 5 F at 2.01–2.45 Å
   O: 2 to 3 Fe at 1.84–2.15 Å, 2 Li at 1.87–2.19 Å
   F: 1 to 2 Li at 1.87–2.29 Å, 2 to 4 Fe at 2.01–2.45 Å

c) P1, 151.8 Å³ per formula unit, relative energy 0.0 kJ/mol; a = 5.857 Å, b = 5.951 Å, c = 5.969 Å, α = 93.3 °, β = 118.7 °, γ = 117.1 °
   Li: 1 to 3 O at 1.97–2.38 Å, 3 to 5 F at 1.94–2.21 Å
   Fe: 2 to 3 O at 1.93–2.17 Å, 3 to 4 F at 2.15–2.28 Å
   O: 3 to 4 Fe at 1.93–2.17 Å, 2 Li at 1.97–2.38 Å
   F: 2 to 3 Li at 1.94–2.21 Å, 2 to 3 Fe at 2.15–2.28 Å